## Crystal structures of FeH2Cl5O3 (computed, ±7 kJ/mol)

a) Pnma, 189.0 Å³ per formula unit, energy above the lowest 480.1 kJ/mol; a = 12.540 Å, b = 9.547 Å, c = 6.316 Å
   Fe: 1 O at 1.63 Å, 5 Cl at 2.14–2.51 Å
   H: 1 O at 0.99 Å
   Cl: 1 Fe at 2.14–2.51 Å
   O: 0 to 1 Fe at 1.63 Å, 0 to 1 H at 0.99 Å

b) P2_1/c, 219.0 Å³ per formula unit, energy above the lowest 0.0 kJ/mol; a = 7.372 Å, b = 15.426 Å, c = 9.097 Å, β = 122.1 °
   Fe: 1 O at 1.86 Å, 4 Cl at 2.19–2.86 Å
   H: 1 O at 1.00 Å
   Cl: 0 to 1 Fe at 2.19–2.86 Å, 0 to 2 O at 1.59–1.68 Å
   O: 1 Cl at 1.59–1.68 Å, 0 to 1 Fe at 1.86 Å, 0 to 1 H at 1.00 Å

* * *

## Crystal structures of FeH2O2 (±7 meV/atom)

A) P-3m1, 41.3 Å³ per formula unit, relative energy 0 meV/atom; a = 3.250 Å, c = 4.518 Å
   Fe (0.000, 0.000, 0.500): 6 O at 2.13 Å
   H (0.333, 0.667, 0.063): 1 O at 0.96 Å
   O (0.333, 0.667, 0.276): 1 H at 0.96 Å, 3 Fe at 2.13 Å
B) P-3m1, 41.2 Å³ per formula unit, relative energy 0 meV/atom; a = 3.251 Å, c = 4.506 Å
   Fe (0.000, 0.000, 0.000): 6 O at 2.13 Å
   H (0.667, 0.333, 0.562): 1 O at 0.96 Å
   O (0.667, 0.333, 0.776): 1 H at 0.96 Å, 3 Fe at 2.13 Å